Reactions of solids, 0 K (computed)

SrTe + CdS -> SrS + CdTe
Formation energies (kcal/mol): SrTe -93.2; CdS -36.9; SrS -114.6; CdTe -24.5.
ΔE = 1×(-114.6) + 1×(-24.5) − 1×(-93.2) − 1×(-36.9) ≈ -9 ± 3 kcal/mol

Y2Se3 + 2 LaF3 -> 2 YF3 + La2Se3
Formation energies (kcal/mol): Y2Se3 -253.3; LaF3 -412.2; YF3 -414.5; La2Se3 -265.5.
ΔE = 2×(-414.5) + 1×(-265.5) − 1×(-253.3) − 2×(-412.2) ≈ -17 ± 9 kcal/mol

* * *

Mixtures of solids and their lowest-energy products at 0 K

SrTe + Zn: no products of lower energy found

Ce2Te3 + Tb ⟶ 2 CeTe + TbTe
Formation energies (eV): Ce2Te3 -8.83; Tb 0.00; CeTe -3.42; TbTe -3.12.
ΔE = 2×(-3.42) + 1×(-3.12) − 1×(-8.83) − 1×(0.00) = -1.13 ± 0.2 eV

RuO2 + 2 Ba ⟶ Ru + 2 BaO
Formation energies (eV): RuO2 -3.22; Ba 0.00; Ru 0.00; BaO -5.73.
ΔE = 1×(0.00) + 2×(-5.73) − 1×(-3.22) − 2×(0.00) = -8.24 ± 0.1 eV

Nd2Te3 + Al: no products of lower energy found

YbBr3 + GaBr3: no products of lower energy found

Rb2Te + Mn: no products of lower energy found